# Crystal structures (computed, from a machine-learned potential, ±0.7 kcal/mol per atom)

### CuNd4Te5Cl3O15
Space group C2 (No. 5), 112 atoms in the conventional cell
Cell: a = 22.873 Å, b = 5.633 Å, c = 17.620 Å, β = 124.97 °
Nd ×2 at 0.0000 0.7692 0.0000; neighbours 8 O at 2.40–2.57 Å
Nd ×4 at 0.0908 0.3100 0.9273; neighbours 9 O at 2.33–3.08 Å
Nd ×4 at 0.7905 0.8251 0.8709; neighbours 7 O at 2.36–2.57 Å, 1 Cl at 2.92 Å
Nd ×4 at 0.0801 0.3307 0.6988; neighbours 8 O at 2.38–2.63 Å
Nd ×2 at 0.0000 0.8238 0.5000; neighbours 8 O at 2.37–2.52 Å
Cu ×4 at 0.2067 0.5439 0.4107; neighbours 4 Cl at 2.29–2.47 Å
Te ×4 at 0.1090 0.3090 0.1478; neighbours 3 O at 1.88–1.90 Å
Te ×4 at 0.2034 0.7231 0.9113; neighbours 3 O at 1.87–1.90 Å
Te ×4 at 0.0048 0.8567 0.2338; neighbours 3 O at 1.87 Å
Te ×4 at 0.9049 0.2638 0.5220; neighbours 3 O at 1.88–1.92 Å, 1 Cl at 2.85 Å
Te ×4 at 0.3075 0.3642 0.3126; neighbours 3 O at 1.87 Å
Cl ×4 at 0.8108 0.7561 0.7232; neighbours 1 Cu at 2.47 Å, 1 Nd at 2.92 Å
Cl ×4 at 0.1919 0.8222 0.4974; neighbours 2 Cu at 2.29–2.35 Å
Cl ×4 at 0.0966 0.3405 0.3193; neighbours 1 Cu at 2.37 Å, 1 Te at 2.85 Å
O ×4 at 0.0944 0.0625 0.0649; neighbours 1 Te at 1.90 Å, 3 Nd at 2.42–2.76 Å
O ×4 at 0.1834 0.6183 0.9950; neighbours 1 Te at 1.87 Å, 2 Nd at 2.38–2.46 Å
O ×4 at 0.8831 0.5345 0.9259; neighbours 1 Te at 1.90 Å, 3 Nd at 2.40–2.62 Å
O ×4 at 0.0286 0.5119 0.4361; neighbours 1 Te at 1.88 Å, 2 Nd at 2.37–2.47 Å
O ×4 at 0.0157 0.4226 0.0939; neighbours 1 Te at 1.88 Å, 2 Nd at 2.33–2.45 Å
O ×4 at 0.9422 0.5991 0.1979; neighbours 1 Te at 1.87 Å, 2 Nd at 2.49–2.63 Å
O ×4 at 0.9895 0.9235 0.1188; neighbours 1 Te at 1.89 Å, 2 Nd at 2.40–2.66 Å
O ×4 at 0.9778 0.0498 0.6030; neighbours 1 Te at 1.88 Å, 2 Nd at 2.50–2.51 Å
O ×4 at 0.7994 0.1159 0.9822; neighbours 1 Te at 1.90 Å, 2 Nd at 2.34–2.47 Å
O ×4 at 0.0662 0.0843 0.7970; neighbours 1 Te at 1.89 Å, 2 Nd at 2.38 Å
O ×4 at 0.3201 0.9273 0.1485; neighbours 1 Te at 1.88 Å, 3 Nd at 2.39–3.08 Å
O ×4 at 0.6102 0.1891 0.6517; neighbours 1 Te at 1.89 Å, 2 Nd at 2.43–2.52 Å
O ×4 at 0.7594 0.1958 0.7956; neighbours 1 Te at 1.88 Å, 1 Nd at 2.36 Å
O ×4 at 0.3122 0.6015 0.2416; neighbours 1 Te at 1.87 Å, 2 Nd at 2.39–2.42 Å
O ×4 at 0.5883 0.6491 0.5749; neighbours 1 Te at 1.92 Å, 2 Nd at 2.47–2.51 Å
Volume 465.1 Å³ per formula unit, formation energy -1420 kcal/mol

### Rb2CuNdCl6
Space group Fm-3m (No. 225), 40 atoms in the conventional cell
Cell: a = 10.396 Å
Rb ×8 at 0.7500 0.2500 0.7500; neighbours 12 Cl at 3.68 Å
Nd ×4 at 0.0000 0.0000 0.0000; neighbours 6 Cl at 2.68 Å
Cu ×4 at 0.0000 0.5000 0.0000; neighbours 6 Cl at 2.52 Å
Cl ×24 at 0.7423 0.5000 0.5000; neighbours 1 Cu at 2.52 Å, 1 Nd at 2.68 Å, 4 Rb at 3.68 Å
Volume 280.9 Å³ per formula unit, formation energy -485 kcal/mol